# Crystal structures (calculated, from a machine-learned potential, ±0.03 eV per atom)

### Sr3BCNCl2
Space group Pnma (No. 62), 32 atoms in the conventional cell
Cell: a = 14.458 Å, b = 4.046 Å, c = 11.639 Å
Sr ×4 at 0.8251 0.2500 0.6978; neighbours 1 N at 2.53 Å, 2 C at 2.71 Å, 3 Cl at 2.98–3.12 Å
Sr ×4 at 0.3875 0.7500 0.1308; neighbours 2 C at 2.76 Å, 4 Cl at 2.97–3.15 Å, 2 N at 3.32 Å
Sr ×4 at 0.8584 0.2500 0.0617; neighbours 2 N at 2.58 Å, 1 C at 2.67 Å, 3 Cl at 3.05–3.08 Å
B ×4 at 0.2454 0.7500 0.6099; neighbours 1 N at 1.36 Å, 1 C at 1.44 Å
C ×4 at 0.2842 0.2500 0.2279; neighbours 1 B at 1.44 Å, 5 Sr at 2.67–2.76 Å
N ×4 at 0.7572 0.7500 0.0063; neighbours 1 B at 1.36 Å, 5 Sr at 2.53–3.32 Å
Cl ×4 at 0.4583 0.7500 0.8913; neighbours 5 Sr at 2.97–3.02 Å
Cl ×4 at 0.0033 0.7500 0.1399; neighbours 5 Sr at 3.05–3.15 Å
Volume 170.2 Å³ per formula unit, formation energy -12.42 eV per formula unit

### CoBC8O5F10
Space group P2_1/c (No. 14), 100 atoms in the conventional cell
Cell: a = 7.936 Å, b = 13.812 Å, c = 12.461 Å, β = 98.91 °
Co ×4 at 0.7253 0.6035 0.7388; neighbours 5 C at 1.81–1.86 Å
B ×4 at 0.2774 0.7572 1.0000; neighbours 1 F at 1.41 Å, 3 C at 1.63 Å
C ×4 at 0.6983 0.9123 0.0927; neighbours 1 O at 1.13 Å, 1 Co at 1.81 Å
C ×4 at 0.7550 0.6148 0.8859; neighbours 1 O at 1.13 Å, 1 Co at 1.82 Å
C ×4 at 0.9079 0.1936 0.9918; neighbours 3 F at 1.35 Å, 1 B at 1.64 Å
C ×4 at 0.3329 0.7827 0.8825; neighbours 3 F at 1.34–1.36 Å, 1 B at 1.63 Å
C ×4 at 0.2718 0.2368 0.7792; neighbours 1 O at 1.13 Å, 1 Co at 1.86 Å
C ×4 at 0.4898 0.0514 0.7596; neighbours 1 O at 1.13 Å, 1 Co at 1.86 Å
C ×4 at 0.0862 0.4753 0.2496; neighbours 1 O at 1.13 Å, 1 Co at 1.84 Å
C ×4 at 0.7316 0.1398 0.4862; neighbours 3 F at 1.35 Å, 1 B at 1.63 Å
O ×4 at 0.7253 0.6825 0.2070; neighbours 1 C at 1.13 Å
O ×4 at 0.9735 0.5258 0.2440; neighbours 1 C at 1.13 Å
O ×4 at 0.7710 0.6195 0.9771; neighbours 1 C at 1.13 Å
O ×4 at 0.3795 0.9804 0.2402; neighbours 1 C at 1.13 Å
O ×4 at 0.6817 0.5761 0.5021; neighbours 1 C at 1.13 Å
F ×4 at 0.8706 0.0985 0.5463; neighbours 1 C at 1.36 Å
F ×4 at 0.4999 0.7620 0.8802; neighbours 1 C at 1.36 Å
F ×4 at 0.2640 0.8882 0.6173; neighbours 1 C at 1.35 Å
F ×4 at 0.6818 0.3788 0.6417; neighbours 1 C at 1.36 Å
F ×4 at 0.5982 0.2045 0.9181; neighbours 1 B at 1.41 Å
F ×4 at 0.0239 0.2958 0.5835; neighbours 1 C at 1.36 Å
F ×4 at 0.1032 0.9029 0.0265; neighbours 1 C at 1.35 Å
F ×4 at 0.9852 0.2297 0.9108; neighbours 1 C at 1.36 Å
F ×4 at 0.5957 0.4071 0.0155; neighbours 1 C at 1.35 Å
F ×4 at 0.2445 0.7359 0.7975; neighbours 1 C at 1.34 Å
Volume 337.3 Å³ per formula unit, formation energy -33.45 eV per formula unit